Crystal structure (computed, from a machine-learned potential, ±0.03 eV per atom)

CuPO5
Space group P2_1/c (No. 14), 28 atoms in the conventional cell
Cell: a = 7.546 Å, b = 5.481 Å, c = 8.218 Å, β = 100.94 °
Cu ×2 at 0.0000 0.5000 0.0000
Cu ×2 at 0.5000 0.5000 0.0000
P ×4 at 0.7686 0.2282 0.7181
O ×4 at 0.7928 0.4160 0.8575
O ×4 at 0.9459 0.2141 0.6531
O ×4 at 0.5991 0.2846 0.5918
O ×4 at 0.7274 0.9707 0.7958
O ×4 at 0.6766 0.8308 0.6427
Volume 83.4 Å³ per formula unit, formation energy −8.45 eV per formula unit